# Relaxed crystal structures (computed, machine-learned potential, ±0.05 eV/atom)

V2CrMo
Space group Immm (No. 71), 8 atoms in the conventional cell
Cell: a = 3.005 Å, b = 4.321 Å, c = 8.362 Å
V ×4 at 0.0000 0.0000 0.7529; neighbours 4 Cr at 2.55–3.02 Å, 4 Mo at 2.59–2.99 Å, 6 V at 2.63–3.01 Å
Cr ×2 at 0.0000 0.5000 0.5000; neighbours 8 V at 2.55–3.02 Å, 4 Mo at 2.63 Å, 2 Cr at 3.01 Å
Mo ×2 at 0.5000 0.0000 0.5000; neighbours 8 V at 2.59–2.99 Å, 4 Cr at 2.63 Å, 2 Mo at 3.01 Å
Volume 54.3 Å³ per formula unit, formation energy -0.052 eV/atom

CrN2
Space group P1 (No. 1), 12 atoms in the conventional cell
Cell: a = 5.308 Å, b = 5.632 Å, c = 6.875 Å, α = 93.96 °, β = 102.49 °, γ = 90.10 °
Cr ×1 at 0.8991 0.3640 0.8162; neighbours 5 N at 1.62–2.03 Å, 1 Cr at 2.58 Å
Cr ×1 at 0.4634 0.5396 0.1091; neighbours 4 N at 1.65–1.87 Å
Cr ×1 at 0.4921 0.0606 0.3806; neighbours 4 N at 1.66–1.86 Å
Cr ×1 at 0.0430 0.9741 0.6555; neighbours 4 N at 1.61–1.91 Å, 1 Cr at 2.58 Å
N ×1 at 0.6920 0.4309 0.9522; neighbours 2 Cr at 1.62–1.87 Å
N ×1 at 0.1874 0.5931 0.9067; neighbours 1 N at 1.23 Å, 2 Cr at 1.83–1.97 Å
N ×1 at 0.2505 0.9723 0.4771; neighbours 2 Cr at 1.66–1.82 Å
N ×1 at 0.7613 0.1435 0.5966; neighbours 3 Cr at 1.76–1.90 Å
N ×1 at 0.4168 0.3209 0.2698; neighbours 2 Cr at 1.71–1.76 Å
N ×1 at 0.0370 0.6701 0.7629; neighbours 1 N at 1.23 Å, 2 Cr at 1.91–1.96 Å
N ×1 at 0.1927 0.1288 0.8514; neighbours 2 Cr at 1.61–2.03 Å
N ×1 at 0.5647 0.8022 0.2220; neighbours 2 Cr at 1.65–1.85 Å
Volume 50.0 Å³ per formula unit, formation energy 0.434 eV/atom

CrN2
Space group P1 (No. 1), 12 atoms in the conventional cell
Cell: a = 4.881 Å, b = 5.383 Å, c = 6.762 Å, α = 77.16 °, β = 86.76 °, γ = 76.89 °
Cr ×1 at 0.1306 0.7582 0.8360; neighbours 4 N at 1.67–1.85 Å
Cr ×1 at 0.9238 0.4910 0.1653; neighbours 5 N at 1.59–2.05 Å
Cr ×1 at 0.5498 0.1680 0.9068; neighbours 5 N at 1.63–2.13 Å
Cr ×1 at 0.3638 0.5284 0.4810; neighbours 4 N at 1.61–1.87 Å
N ×1 at 0.3178 0.9998 0.8884; neighbours 2 Cr at 1.63–1.85 Å
N ×1 at 0.5784 0.6365 0.3108; neighbours 2 Cr at 1.61–1.99 Å
N ×1 at 0.2736 0.4669 0.9809; neighbours 3 Cr at 1.67–2.05 Å
N ×1 at 0.1336 0.7809 0.5756; neighbours 2 Cr at 1.74–1.77 Å
N ×1 at 0.6220 0.3129 0.6756; neighbours 2 Cr at 1.64–1.87 Å
N ×1 at 0.8050 0.2621 0.1118; neighbours 2 Cr at 1.59–2.13 Å
N ×1 at 0.8298 0.8364 0.9651; neighbours 3 Cr at 1.68–2.02 Å
N ×1 at 0.1532 0.3681 0.3713; neighbours 2 Cr at 1.75–1.77 Å
Volume 42.2 Å³ per formula unit, formation energy 0.509 eV/atom

# Relaxed crystal structures (±1.2 kcal/mol per atom)

### CrN2
Space group R-3m (No. 166), 108 atoms in the conventional cell
Cell: a = 10.877 Å, c = 12.976 Å
Cr ×18; neighbours 4 N at 1.79–1.90 Å, 4 Cr at 2.44–2.60 Å
Cr ×18; neighbours 5 N at 1.98–2.14 Å, 5 Cr at 2.57–2.60 Å
N ×18; neighbours 4 Cr at 1.79–2.10 Å
N ×18; neighbours 1 N at 1.10 Å, 1 Cr at 2.14 Å
N ×18; neighbours 4 Cr at 1.87–1.98 Å
N ×18; neighbours 1 N at 1.10 Å
Volume 36.9 Å³ per formula unit, formation energy -3 kcal/mol

### CrN2
Space group P1 (No. 1), 12 atoms in the conventional cell
Cell: a = 5.104 Å, b = 7.334 Å, c = 7.520 Å, α = 62.82 °, β = 71.33 °, γ = 83.24 °
Cr ×1; neighbours 5 N at 1.61–2.08 Å
Cr ×1; neighbours 4 N at 1.63–1.90 Å
Cr ×1; neighbours 4 N at 1.62–1.88 Å
Cr ×1; neighbours 4 N at 1.63–1.80 Å
N ×1; neighbours 2 Cr at 1.73–1.75 Å
N ×1; neighbours 3 Cr at 1.75–2.08 Å
N ×1; neighbours 2 Cr at 1.62–2.00 Å
N ×1; neighbours 2 Cr at 1.69–1.80 Å
N ×1; neighbours 2 Cr at 1.63–1.90 Å
N ×1; neighbours 2 Cr at 1.71–1.78 Å
N ×1; neighbours 2 Cr at 1.63–1.99 Å
N ×1; neighbours 2 Cr at 1.61–1.88 Å
Volume 59.3 Å³ per formula unit, formation energy 39 kcal/mol

### CrN2
Space group P1 (No. 1), 24 atoms in the conventional cell
Cell: a = 6.175 Å, b = 6.523 Å, c = 7.585 Å, α = 89.34 °, β = 72.15 °, γ = 86.29 °
Cr ×1; neighbours 5 N at 1.69–2.10 Å
Cr ×1; neighbours 5 N at 1.88–1.97 Å, 2 Cr at 2.50 Å
Cr ×1; neighbours 4 N at 1.64–1.88 Å, 1 Cr at 2.50 Å
Cr ×1; neighbours 6 N at 1.81–2.51 Å
Cr ×1; neighbours 4 N at 1.73–1.90 Å, 1 Cr at 2.51 Å
Cr ×1; neighbours 4 N at 1.70–2.02 Å
Cr ×1; neighbours 5 N at 1.94–2.13 Å
Cr ×1; neighbours 6 N at 1.96–2.12 Å
N ×1; neighbours 3 Cr at 1.75–1.90 Å
N ×1; neighbours 1 N at 1.20 Å, 2 Cr at 2.02–2.13 Å
N ×1; neighbours 3 Cr at 1.81–1.98 Å
N ×1; neighbours 2 N at 1.26–1.37 Å, 2 Cr at 2.12–2.51 Å
N ×1; neighbours 1 N at 1.26 Å, 2 Cr at 1.96–2.07 Å
N ×1; neighbours 1 N at 1.14 Å, 1 Cr at 2.02 Å
N ×1; neighbours 3 Cr at 1.76–1.93 Å
N ×1; neighbours 2 Cr at 1.64–2.03 Å
N ×1; neighbours 3 Cr at 1.69–2.11 Å
N ×1; neighbours 1 N at 1.37 Å, 3 Cr at 1.90–2.13 Å
N ×1; neighbours 3 Cr at 1.73–2.02 Å
N ×1; neighbours 3 Cr at 1.71–2.10 Å
N ×1; neighbours 3 Cr at 1.76–1.96 Å
N ×1; neighbours 3 Cr at 1.70–2.04 Å
N ×1; neighbours 3 Cr at 1.79–1.93 Å
N ×1; neighbours 2 N at 1.14–1.20 Å
Volume 36.3 Å³ per formula unit, formation energy 24 kcal/mol

### CrN2
Space group P1 (No. 1), 84 atoms in the conventional cell
Cell: a = 7.676 Å, b = 11.624 Å, c = 13.599 Å, α = 101.84 °, β = 91.47 °, γ = 95.40 °
Cr: neighbours 4 to 7 N at 1.56–2.61 Å, 0 to 2 Cr at 2.50–2.56 Å
N: neighbours 0 to 1 N at 1.10–1.22 Å, 0 to 5 Cr at 1.56–2.61 Å
Volume 42.2 Å³ per formula unit, formation energy 20 kcal/mol